Relaxed crystal structures (computed, from a machine-learned potential, ±3 kJ/mol per atom)

Li4Co2MnO7
Space group C2/m (No. 12), 56 atoms in the conventional cell
Cell: a = 20.927 Å, b = 2.848 Å, c = 8.112 Å, β = 102.06 °
Li ×4 at 0.4373 0.0000 0.7082; neighbours 6 O at 1.99–2.35 Å
Li ×4 at 0.7100 0.0000 0.8478; neighbours 6 O at 1.99–2.20 Å
Li ×4 at 0.3599 0.5000 0.4446; neighbours 6 O at 1.95–2.36 Å
Li ×2 at 0.5000 0.5000 0.0000; neighbours 6 O at 1.94–2.24 Å
Li ×2 at 0.5000 0.5000 0.5000; neighbours 6 O at 2.10–2.12 Å
Mn ×4 at 0.8553 0.0000 0.9229; neighbours 6 O at 1.85–1.95 Å
Co ×4 at 0.7841 0.5000 0.6397; neighbours 6 O at 1.90–1.93 Å
Co ×4 at 0.4311 0.0000 0.2429; neighbours 6 O at 1.77–2.34 Å
O ×4 at 0.4156 0.0000 0.9485; neighbours 2 Mn at 1.89 Å, 3 Li at 2.09–2.24 Å, 1 Co at 2.34 Å
O ×4 at 0.5753 0.0000 0.5433; neighbours 1 Co at 1.77 Å, 5 Li at 1.95–2.10 Å
O ×4 at 0.7098 0.0000 0.1190; neighbours 1 Co at 1.93 Å, 2 Mn at 1.95 Å, 3 Li at 2.17–2.20 Å
O ×4 at 0.8466 0.0000 0.6821; neighbours 2 Co at 1.92 Å, 1 Mn at 1.92 Å, 3 Li at 2.00–2.35 Å
O ×4 at 0.4952 0.5000 0.2362; neighbours 4 Li at 1.94–2.12 Å, 2 Co at 1.97 Å
O ×4 at 0.6435 0.5000 0.8485; neighbours 1 Mn at 1.85 Å, 3 Li at 1.99–2.36 Å, 2 Co at 2.13 Å
O ×4 at 0.7784 0.5000 0.4023; neighbours 3 Co at 1.90 Å, 3 Li at 2.09–2.19 Å
Volume 118.2 Å³ per formula unit, formation energy -2514 kJ/mol

---

Li7Co3Mn2O12
Space group P2/m (No. 10), 24 atoms in the conventional cell
Cell: a = 4.943 Å, b = 2.814 Å, c = 13.869 Å, β = 91.00 °
Li ×2 at 0.3288 0.5000 0.8358; neighbours 6 O at 1.96–2.16 Å
Li ×2 at 0.1746 0.0000 0.6651; neighbours 6 O at 2.04–2.11 Å
Li ×1 at 0.0000 0.5000 0.5000; neighbours 6 O at 2.08 Å
Li ×1 at 0.5000 0.0000 0.0000; neighbours 6 O at 2.12–2.16 Å
Li ×1 at 0.0000 0.5000 0.0000; neighbours 6 O at 2.03 Å
Mn ×2 at 0.8424 0.0000 0.8364; neighbours 6 O at 1.77–2.01 Å, 2 Mn at 2.81 Å
Co ×2 at 0.6679 0.5000 0.6649; neighbours 6 O at 1.91 Å
Co ×1 at 0.5000 0.0000 0.5000; neighbours 6 O at 1.91 Å
O ×2 at 0.6805 0.5000 0.9061; neighbours 2 Mn at 1.89 Å, 4 Li at 1.98–2.12 Å
O ×2 at 0.5287 0.0000 0.7424; neighbours 2 Co at 1.91 Å, 1 Mn at 2.01 Å, 3 Li at 2.04–2.16 Å
O ×2 at 0.3627 0.5000 0.5788; neighbours 3 Co at 1.91 Å, 3 Li at 2.08 Å
O ×2 at 0.1927 0.0000 0.4141; neighbours 3 Co at 1.91 Å, 3 Li at 2.08–2.11 Å
O ×2 at 0.8558 0.0000 0.0928; neighbours 1 Mn at 1.77 Å, 5 Li at 1.96–2.16 Å
O ×2 at 0.0265 0.5000 0.2485; neighbours 1 Co at 1.91 Å, 2 Mn at 1.95 Å, 3 Li at 2.09–2.11 Å
Volume 192.9 Å³ per formula unit, formation energy -4542 kJ/mol

---

Li7Co3Mn2O12
Space group P-1 (No. 2), 24 atoms in the conventional cell
Cell: a = 5.597 Å, b = 5.712 Å, c = 6.347 Å, α = 76.01 °, β = 76.98 °, γ = 89.86 °
Li ×1 at 0.0000 0.0000 0.0000; neighbours 6 O at 2.07–2.09 Å
Li ×1 at 0.5000 0.0000 0.0000; neighbours 6 O at 2.00–2.09 Å
Li ×1 at 0.0000 0.5000 0.0000; neighbours 6 O at 2.00–2.04 Å
Li ×2 at 0.1659 0.6675 0.3190; neighbours 6 O at 2.01–2.13 Å
Li ×2 at 0.3255 0.3375 0.6808; neighbours 6 O at 2.03–2.16 Å
Mn ×2 at 0.8335 0.8261 0.6749; neighbours 6 O at 1.83–1.99 Å
Co ×1 at 0.5000 0.5000 0.0000; neighbours 6 O at 1.91–1.93 Å
Co ×2 at 0.3317 0.8319 0.6696; neighbours 6 O at 1.88–1.93 Å
O ×2 at 0.7444 0.7453 0.9804; neighbours 1 Mn at 1.83 Å, 1 Co at 1.92 Å, 4 Li at 2.00–2.09 Å
O ×2 at 0.9189 0.3905 0.3398; neighbours 1 Mn at 1.86 Å, 1 Co at 1.91 Å, 4 Li at 2.04–2.07 Å
O ×2 at 0.0848 0.0651 0.6558; neighbours 1 Co at 1.92 Å, 2 Mn at 1.93–1.99 Å, 3 Li at 2.07–2.12 Å
O ×2 at 0.2647 0.7427 0.9837; neighbours 2 Co at 1.88–1.91 Å, 4 Li at 2.00–2.09 Å
O ×2 at 0.4184 0.3991 0.3214; neighbours 1 Mn at 1.90 Å, 2 Co at 1.92 Å, 3 Li at 2.08–2.16 Å
O ×2 at 0.5874 0.0645 0.6525; neighbours 2 Co at 1.92 Å, 1 Mn at 1.94 Å, 3 Li at 2.09–2.15 Å
Volume 191.6 Å³ per formula unit, formation energy -4519 kJ/mol

---

Li3CoMnO5
Space group P1 (No. 1), 20 atoms in the conventional cell
Cell: a = 4.870 Å, b = 5.715 Å, c = 6.359 Å, α = 104.12 °, β = 97.06 °, γ = 106.83 °
Li ×1 at 0.1957 0.8971 0.4057; neighbours 6 O at 1.99–2.13 Å
Li ×1 at 0.9953 0.5009 0.0020; neighbours 6 O at 1.98–2.13 Å
Li ×1 at 0.4104 0.3052 0.7867; neighbours 6 O at 1.98–2.20 Å
Li ×1 at 0.6116 0.6921 0.2152; neighbours 6 O at 2.00–2.24 Å
Li ×1 at 0.7926 0.1089 0.5920; neighbours 6 O at 2.03–2.21 Å
Li ×1 at 0.7961 0.5916 0.5907; neighbours 6 O at 1.97–2.09 Å
Mn ×1 at 0.9999 0.9996 0.9987; neighbours 6 O at 1.87–1.93 Å
Mn ×1 at 0.3957 0.7918 0.7919; neighbours 6 O at 1.84–1.97 Å
Co ×1 at 0.6007 0.2026 0.2031; neighbours 6 O at 1.88–1.98 Å
Co ×1 at 0.2005 0.4015 0.4025; neighbours 6 O at 1.91–1.93 Å
O ×1 at 0.2939 0.8644 0.0845; neighbours 2 Mn at 1.90–1.96 Å, 1 Co at 1.97 Å, 3 Li at 2.06–2.24 Å
O ×1 at 0.1257 0.4678 0.6970; neighbours 1 Mn at 1.84 Å, 1 Co at 1.92 Å, 4 Li at 1.98–2.10 Å
O ×1 at 0.4884 0.2515 0.4782; neighbours 2 Co at 1.88–1.91 Å, 4 Li at 1.98–2.03 Å
O ×1 at 0.7001 0.6802 0.9060; neighbours 2 Mn at 1.88–1.91 Å, 4 Li at 2.05–2.11 Å
O ×1 at 0.9024 0.0686 0.2878; neighbours 2 Co at 1.92 Å, 1 Mn at 1.93 Å, 3 Li at 2.05–2.11 Å
O ×1 at 0.1144 0.9506 0.7255; neighbours 2 Mn at 1.87–1.91 Å, 4 Li at 2.03–2.21 Å
O ×1 at 0.8988 0.5234 0.2976; neighbours 2 Co at 1.88–1.91 Å, 4 Li at 1.97–2.09 Å
O ×1 at 0.2966 0.3308 0.1145; neighbours 2 Co at 1.92 Å, 1 Mn at 1.92 Å, 3 Li at 2.07–2.20 Å
O ×1 at 0.4786 0.7407 0.5129; neighbours 1 Mn at 1.84 Å, 1 Co at 1.91 Å, 4 Li at 1.99–2.11 Å
O ×1 at 0.7025 0.1310 0.9074; neighbours 2 Mn at 1.91–1.97 Å, 1 Co at 1.98 Å, 3 Li at 2.07–2.13 Å
Volume 80.3 Å³ per formula unit, formation energy -1933 kJ/mol

---

Li7Co3Mn2O12
Space group Pm (No. 6), 24 atoms in the conventional cell
Cell: a = 4.999 Å, b = 2.822 Å, c = 14.072 Å, β = 90.08 °
Li ×1 at 0.6665 0.0000 0.1773; neighbours 6 O at 1.92–2.23 Å
Li ×1 at 0.8482 0.5000 0.3472; neighbours 6 O at 2.04–2.37 Å
Li ×1 at 0.0016 0.0000 0.4990; neighbours 6 O at 1.99–2.15 Å
Li ×1 at 0.1489 0.5000 0.6616; neighbours 6 O at 2.04–2.12 Å
Li ×1 at 0.3170 0.0000 0.8134; neighbours 6 O at 1.98–2.48 Å
Li ×1 at 0.5124 0.5000 0.9992; neighbours 6 O at 2.00–2.14 Å
Li ×1 at 0.3447 0.0000 0.3388; neighbours 6 O at 1.98–2.13 Å
Mn ×1 at 0.0073 0.0000 0.9998; neighbours 6 O at 1.85–1.96 Å
Mn ×1 at 0.1829 0.5000 0.1747; neighbours 6 O at 1.75–2.07 Å
Co ×1 at 0.4916 0.5000 0.4967; neighbours 6 O at 1.80–1.95 Å
Co ×1 at 0.6529 0.0000 0.6628; neighbours 6 O at 1.90–1.93 Å
Co ×1 at 0.8244 0.5000 0.8291; neighbours 6 O at 1.98–2.18 Å
O ×1 at 0.0191 0.0000 0.2415; neighbours 2 Mn at 1.88 Å, 4 Li at 1.98–2.22 Å
O ×1 at 0.1925 0.5000 0.4254; neighbours 1 Co at 1.80 Å, 5 Li at 1.99–2.04 Å
O ×1 at 0.3585 0.0000 0.5769; neighbours 3 Co at 1.90–1.93 Å, 3 Li at 2.09–2.12 Å
O ×1 at 0.4994 0.5000 0.7393; neighbours 3 Co at 1.93–2.06 Å, 3 Li at 1.98–2.06 Å
O ×1 at 0.7023 0.0000 0.9250; neighbours 1 Mn at 1.85 Å, 3 Li at 2.00–2.48 Å, 2 Co at 2.05 Å
O ×1 at 0.8693 0.5000 0.0782; neighbours 3 Mn at 1.92–2.07 Å, 3 Li at 2.10–2.23 Å
O ×1 at 0.3101 0.0000 0.0884; neighbours 3 Mn at 1.96 Å, 3 Li at 2.14–2.18 Å
O ×1 at 0.4791 0.5000 0.2414; neighbours 1 Mn at 1.75 Å, 5 Li at 1.92–2.37 Å
O ×1 at 0.6525 0.0000 0.4271; neighbours 2 Co at 1.90 Å, 4 Li at 1.98–2.05 Å
O ×1 at 0.7906 0.5000 0.5861; neighbours 3 Co at 1.91–1.95 Å, 3 Li at 2.08–2.15 Å
O ×1 at 0.9650 0.0000 0.7436; neighbours 3 Co at 1.93–1.98 Å, 3 Li at 2.01–2.04 Å
O ×1 at 0.1631 0.5000 0.9274; neighbours 2 Mn at 1.91 Å, 3 Li at 2.02–2.27 Å, 1 Co at 2.18 Å
Volume 198.5 Å³ per formula unit, formation energy -4370 kJ/mol

---

Li6CoMn3O10
Space group Cm (No. 8), 40 atoms in the conventional cell
Cell: a = 9.557 Å, b = 2.814 Å, c = 12.694 Å, β = 102.92 °
Li ×2 at 0.1916 0.5000 0.9147; neighbours 5 O at 1.96–2.09 Å
Li ×2 at 0.1031 0.0000 0.6829; neighbours 6 O at 2.02–2.45 Å
Li ×2 at 0.0084 0.5000 0.4968; neighbours 6 O at 1.99–2.11 Å
Li ×2 at 0.9013 0.0000 0.2907; neighbours 6 O at 1.98–2.23 Å
Li ×2 at 0.7936 0.5000 0.1147; neighbours 6 O at 1.98–2.19 Å
Li ×2 at 0.0987 0.5000 0.2035; neighbours 6 O at 2.02–2.07 Å
Mn ×2 at 0.9869 0.0000 0.0140; neighbours 6 O at 1.76–2.13 Å, 2 Mn at 2.81 Å
Mn ×2 at 0.7056 0.5000 0.3929; neighbours 6 O at 1.77–2.01 Å, 2 Mn at 2.81 Å
Mn ×2 at 0.9003 0.5000 0.7967; neighbours 6 O at 1.93–2.19 Å, 2 Mn at 2.81 Å
Co ×2 at 0.8092 0.0000 0.5935; neighbours 6 O at 1.90–1.96 Å
O ×2 at 0.6217 0.0000 0.0488; neighbours 2 Mn at 1.89 Å, 4 Li at 1.96–2.18 Å
O ×2 at 0.0318 0.0000 0.8569; neighbours 3 Mn at 1.93–2.13 Å, 3 Li at 2.09–2.45 Å
O ×2 at 0.9461 0.5000 0.6387; neighbours 2 Co at 1.92 Å, 3 Li at 2.02–2.04 Å, 1 Mn at 2.15 Å
O ×2 at 0.8420 0.0000 0.4511; neighbours 1 Co at 1.90 Å, 2 Mn at 1.95 Å, 3 Li at 2.11–2.23 Å
O ×2 at 0.7523 0.5000 0.2653; neighbours 1 Mn at 1.77 Å, 5 Li at 1.98–2.06 Å
O ×2 at 0.2666 0.5000 0.7376; neighbours 2 Mn at 1.94 Å, 1 Co at 1.96 Å, 2 Li at 2.10 Å
O ×2 at 0.1746 0.0000 0.5446; neighbours 2 Co at 1.91 Å, 1 Mn at 2.01 Å, 3 Li at 2.02–2.11 Å
O ×2 at 0.0713 0.5000 0.3574; neighbours 2 Mn at 1.89 Å, 4 Li at 1.99–2.17 Å
O ×2 at 0.9435 0.0000 0.1419; neighbours 1 Mn at 1.76 Å, 5 Li at 1.98–2.07 Å
O ×2 at 0.3513 0.0000 0.9573; neighbours 3 Mn at 1.94–2.19 Å, 3 Li at 2.06–2.19 Å
Volume 166.4 Å³ per formula unit, formation energy -4012 kJ/mol